## Crystal structures (calculated, ±0.05 eV per atom)

La4B10O21
Space group P2_1/c (No. 14), 140 atoms in the conventional cell
Cell: a = 7.129 Å, b = 19.629 Å, c = 11.544 Å, β = 124.38 °
La ×4 at 0.0357 0.7005 0.1613; neighbours 11 O at 2.45–3.33 Å
La ×4 at 0.5729 0.7948 0.1760; neighbours 12 O at 2.46–3.40 Å
La ×4 at 0.0237 0.9184 0.1587; neighbours 11 O at 2.34–3.07 Å
La ×4 at 0.4982 0.5795 0.1492; neighbours 12 O at 2.44–3.07 Å
B ×4 at 0.4647 0.9067 0.9464; neighbours 4 O at 1.44–1.51 Å
B ×4 at 0.4165 0.9782 0.1075; neighbours 4 O at 1.45–1.51 Å
B ×4 at 0.9756 0.9056 0.4457; neighbours 4 O at 1.44–1.50 Å
B ×4 at 0.9026 0.5249 0.1045; neighbours 4 O at 1.46–1.52 Å
B ×4 at 0.5678 0.9212 0.3648; neighbours 4 O at 1.43–1.51 Å
B ×4 at 0.5019 0.8108 0.4532; neighbours 4 O at 1.43–1.55 Å
B ×4 at 0.0913 0.7060 0.8783; neighbours 4 O at 1.42–1.52 Å
B ×4 at 0.0673 0.5729 0.3709; neighbours 4 O at 1.45–1.53 Å
B ×4 at 0.0191 0.8213 0.9526; neighbours 3 O at 1.35–1.40 Å
B ×4 at 0.5632 0.7017 0.3804; neighbours 3 O at 1.34–1.39 Å
O ×4 at 0.8217 0.0214 0.0195; neighbours 2 B at 1.46–1.49 Å, 2 La at 2.48–3.07 Å
O ×4 at 0.1160 0.6580 0.9819; neighbours 2 B at 1.45–1.50 Å, 2 La at 2.58–2.75 Å
O ×4 at 0.2277 0.6184 0.3717; neighbours 2 B at 1.45–1.48 Å, 2 La at 2.57–3.40 Å
O ×4 at 0.6123 0.8444 0.9818; neighbours 2 B at 1.36–1.51 Å, 2 La at 2.60–2.85 Å
O ×4 at 0.7396 0.8861 0.3607; neighbours 2 B at 1.43 Å, 2 La at 2.51–3.33 Å
O ×4 at 0.6516 0.6782 0.1013; neighbours 1 B at 1.43 Å, 3 La at 2.44–2.61 Å
O ×4 at 0.9031 0.5417 0.2328; neighbours 2 B at 1.48–1.52 Å, 2 La at 2.58–2.64 Å
O ×4 at 0.0450 0.5711 0.0867; neighbours 2 B at 1.46–1.48 Å, 2 La at 2.69–2.89 Å
O ×4 at 0.1649 0.8118 0.0919; neighbours 1 B at 1.35 Å, 3 La at 2.52–2.66 Å
O ×4 at 0.5478 0.9297 0.0869; neighbours 2 B at 1.45 Å, 2 La at 2.81–3.01 Å
O ×4 at 0.4390 0.6871 0.2433; neighbours 1 B at 1.34 Å, 3 La at 2.48–2.61 Å
O ×4 at 0.9577 0.8173 0.2367; neighbours 1 B at 1.42 Å, 3 La at 2.34–2.62 Å
O ×4 at 0.4972 0.9520 0.8613; neighbours 2 B at 1.44–1.46 Å, 1 La at 2.53 Å
O ×4 at 0.3119 0.7348 0.9191; neighbours 2 B at 1.48 Å, 2 La at 2.72–2.78 Å
O ×4 at 0.5922 0.0398 0.7684; neighbours 2 B at 1.51 Å, 2 La at 2.51–2.61 Å
O ×4 at 0.4159 0.8723 0.3706; neighbours 2 B at 1.44–1.48 Å, 3 La at 2.63–3.39 Å
O ×4 at 0.9173 0.6153 0.3993; neighbours 2 B at 1.40–1.53 Å, 2 La at 2.72–2.83 Å
O ×4 at 0.6628 0.9691 0.4826; neighbours 2 B at 1.47–1.48 Å, 2 La at 2.52–2.92 Å
O ×4 at 0.6465 0.7677 0.4191; neighbours 2 B at 1.39–1.55 Å, 2 La at 2.60–2.67 Å
O ×4 at 0.9514 0.7313 0.3605; neighbours 2 B at 1.36–1.52 Å, 2 La at 2.62–2.75 Å
O ×4 at 0.0396 0.9523 0.3763; neighbours 2 B at 1.45 Å, 2 La at 2.54–3.06 Å
Volume 333.3 Å³ per formula unit, formation energy -110.45 eV per formula unit

Tb3Mn3Ga2Si
Space group P-62m (No. 189), 9 atoms in the conventional cell
Cell: a = 7.136 Å, c = 4.109 Å
Tb ×3 at 0.0000 0.5876 0.0000; neighbours 1 Si at 2.94 Å, 4 Ga at 2.98 Å, 6 Mn at 3.25–3.28 Å, 6 Tb at 3.73–4.11 Å
Mn ×3 at 0.7653 0.7653 0.5000; neighbours 2 Si at 2.65 Å, 2 Ga at 2.80 Å, 2 Mn at 2.90 Å, 6 Tb at 3.25–3.28 Å
Ga ×2 at 0.6667 0.3333 0.5000; neighbours 3 Mn at 2.80 Å, 6 Tb at 2.98 Å
Si ×1 at 0.0000 0.0000 0.0000; neighbours 6 Mn at 2.65 Å, 3 Tb at 2.94 Å
Volume 181.2 Å³ per formula unit, formation energy -4.29 eV per formula unit
Same arrangement of atoms: Ho3Mn3Ga2Ge, Tm3Mn3Ga2Si, Er3Mn3Ga2Ge

* * *

## Crystal structures (±3 kJ/mol per atom)

### Li3Mn2C2P2O14
Space group P1 (No. 1), 46 atoms in the conventional cell
Cell: a = 6.076 Å, b = 8.545 Å, c = 9.780 Å, α = 93.81 °, β = 93.66 °, γ = 96.09 °
Li ×1 at 0.0239 0.8311 0.0955; neighbours 4 O at 1.97–2.09 Å
Li ×1 at 0.5073 0.7739 0.1818; neighbours 4 O at 1.95–2.05 Å
Li ×1 at 0.9959 0.7861 0.6111; neighbours 4 O at 1.87–2.17 Å
Li ×1 at 0.0532 0.2480 0.3632; neighbours 4 O at 1.85–2.03 Å
Li ×1 at 0.3516 0.2672 0.8941; neighbours 4 O at 1.87–2.15 Å
Li ×1 at 0.3463 0.0713 0.6179; neighbours 4 O at 1.86–2.40 Å
Mn ×1 at 0.2650 0.6565 0.4075; neighbours 6 O at 1.89–2.24 Å
Mn ×1 at 0.2628 0.6540 0.9024; neighbours 6 O at 1.89–2.27 Å
Mn ×1 at 0.7356 0.3326 0.0933; neighbours 6 O at 1.87–1.92 Å, 1 C at 2.33 Å
Mn ×1 at 0.7378 0.3299 0.6005; neighbours 6 O at 1.89–1.92 Å, 1 C at 2.34 Å
P ×1 at 0.7434 0.5626 0.3625; neighbours 4 O at 1.52–1.54 Å
P ×1 at 0.7432 0.5692 0.8626; neighbours 4 O at 1.52–1.55 Å
P ×1 at 0.2488 0.4200 0.1387; neighbours 4 O at 1.51–1.55 Å
P ×1 at 0.2540 0.4153 0.6375; neighbours 4 O at 1.51–1.55 Å
C ×1 at 0.2160 0.9388 0.3634; neighbours 3 O at 1.22–1.34 Å
C ×1 at 0.2555 0.9337 0.8556; neighbours 3 O at 1.25–1.32 Å
C ×1 at 0.7486 0.0679 0.1351; neighbours 3 O at 1.24–1.31 Å, 1 Mn at 2.33 Å
C ×1 at 0.7812 0.0703 0.6516; neighbours 3 O at 1.21–1.33 Å, 1 Mn at 2.34 Å
O ×1 at 0.2417 0.9048 0.4899; neighbours 1 C at 1.29 Å, 2 Li at 1.86–2.17 Å, 1 Mn at 2.24 Å
O ×1 at 0.7591 0.9275 0.1563; neighbours 1 C at 1.24 Å, 2 Li at 1.95–1.99 Å
O ×1 at 0.2640 0.9094 0.9833; neighbours 1 C at 1.28 Å, 1 Li at 1.97 Å, 1 Mn at 2.27 Å
O ×1 at 0.2222 0.8135 0.2737; neighbours 1 C at 1.34 Å, 1 Mn at 1.96 Å, 2 Li at 2.05–2.08 Å
O ×1 at 0.8180 0.9375 0.6751; neighbours 1 C at 1.21 Å, 1 Li at 1.87 Å
O ×1 at 0.2171 0.8053 0.7703; neighbours 1 C at 1.32 Å, 1 Mn at 1.92 Å, 1 Li at 1.98 Å
O ×1 at 0.9546 0.6481 0.4388; neighbours 1 P at 1.53 Å, 1 Mn at 1.92 Å, 1 Li at 1.98 Å
O ×1 at 0.5683 0.6802 0.3636; neighbours 1 P at 1.54 Å, 1 Mn at 1.91 Å, 1 Li at 2.03 Å
O ×1 at 0.9562 0.6487 0.9412; neighbours 1 P at 1.53 Å, 1 Mn at 1.92 Å, 1 Li at 2.09 Å
O ×1 at 0.5703 0.6845 0.8763; neighbours 1 P at 1.52 Å, 1 Mn at 1.89 Å
O ×1 at 0.3241 0.5813 0.0846; neighbours 1 P at 1.54 Å, 1 Mn at 1.95 Å, 1 Li at 2.03 Å
O ×1 at 0.7800 0.5218 0.2102; neighbours 1 P at 1.54 Å, 1 Mn at 1.90 Å
O ×1 at 0.3258 0.5693 0.5763; neighbours 1 P at 1.52 Å, 1 Mn at 1.89 Å
O ×1 at 0.7832 0.5269 0.7108; neighbours 1 P at 1.55 Å, 1 Mn at 1.92 Å
O ×1 at 0.2145 0.4375 0.2906; neighbours 1 P at 1.51 Å, 1 Li at 2.00 Å, 1 Mn at 2.11 Å
O ×1 at 0.6704 0.4128 0.4304; neighbours 1 P at 1.52 Å, 1 Mn at 1.89 Å
O ×1 at 0.2241 0.4379 0.7897; neighbours 1 P at 1.51 Å, 1 Li at 2.03 Å, 1 Mn at 2.07 Å
O ×1 at 0.6621 0.4142 0.9253; neighbours 1 P at 1.54 Å, 1 Mn at 1.87 Å, 1 Li at 2.15 Å
O ×1 at 0.0356 0.3442 0.0559; neighbours 1 P at 1.54 Å, 1 Mn at 1.88 Å
O ×1 at 0.4214 0.3049 0.1054; neighbours 1 P at 1.55 Å, 1 Mn at 1.91 Å, 1 Li at 2.08 Å
O ×1 at 0.4283 0.2962 0.6201; neighbours 1 P at 1.55 Å, 1 Mn at 1.90 Å, 1 Li at 1.93 Å
O ×1 at 0.0405 0.3328 0.5568; neighbours 1 P at 1.55 Å, 1 Mn at 1.91 Å, 1 Li at 1.99 Å
O ×1 at 0.7830 0.1861 0.2299; neighbours 1 C at 1.31 Å, 1 Mn at 1.92 Å, 1 Li at 2.03 Å
O ×1 at 0.1898 0.0687 0.3232; neighbours 1 C at 1.22 Å, 1 Li at 1.85 Å
O ×1 at 0.8026 0.1945 0.7400; neighbours 1 C at 1.31 Å, 1 Mn at 1.90 Å
O ×1 at 0.7045 0.1202 0.0161; neighbours 1 C at 1.30 Å, 1 Mn at 1.91 Å
O ×1 at 0.2857 0.0651 0.8061; neighbours 1 C at 1.25 Å, 2 Li at 1.87–1.90 Å
O ×1 at 0.7064 0.1138 0.5307; neighbours 1 C at 1.33 Å, 1 Mn at 1.91 Å, 1 Li at 2.40 Å
Volume 251.3 Å³ per formula unit, formation energy -4722 kJ/mol

### Na5Sn2C4PO16
Space group C2 (No. 5), 112 atoms in the conventional cell
Cell: a = 14.116 Å, b = 13.512 Å, c = 9.746 Å, β = 133.39 °
Na ×4 at 0.1489 0.9379 0.9150; neighbours 8 O at 2.31–2.95 Å
Na ×4 at 0.1376 0.0633 0.3953; neighbours 7 O at 2.30–3.00 Å
Na ×4 at 0.7480 0.8103 0.6152; neighbours 6 O at 2.28–2.97 Å
Na ×2 at 0.5000 0.5776 0.0000; neighbours 6 O at 2.29–2.34 Å
Na ×4 at 0.7446 0.1825 0.1211; neighbours 6 O at 2.25–2.70 Å
Na ×2 at 0.5000 0.4198 0.5000; neighbours 6 O at 2.25–2.49 Å
Sn ×4 at 0.2532 0.7515 0.7702; neighbours 6 O at 2.21–2.85 Å
Sn ×4 at 0.5017 0.0013 0.2579; neighbours 6 O at 2.02–2.08 Å
P ×2 at 0.5000 0.6255 0.5000; neighbours 4 O at 1.53–1.55 Å
P ×2 at 0.5000 0.3694 0.0000; neighbours 4 O at 1.54–1.56 Å
C ×4 at 0.4762 0.7829 0.1751; neighbours 3 O at 1.24–1.33 Å
C ×4 at 0.3228 0.9815 0.8198; neighbours 3 O at 1.26–1.30 Å
C ×4 at 0.5040 0.2243 0.6926; neighbours 3 O at 1.23–1.32 Å
C ×4 at 0.3137 0.0142 0.3063; neighbours 3 O at 1.24–1.32 Å
O ×4 at 0.3856 0.6868 0.4415; neighbours 1 P at 1.53 Å, 3 Na at 2.28–2.48 Å
O ×4 at 0.5524 0.5580 0.6690; neighbours 1 P at 1.55 Å, 4 Na at 2.25–2.68 Å
O ×4 at 0.3519 0.7953 0.0641; neighbours 1 C at 1.29 Å, 1 Sn at 2.24 Å, 2 Na at 2.47–2.88 Å
O ×4 at 0.3408 0.9937 0.9686; neighbours 1 C at 1.30 Å, 1 Sn at 2.08 Å, 2 Na at 2.50–2.70 Å
O ×4 at 0.2394 0.9197 0.6958; neighbours 1 C at 1.26 Å, 1 Sn at 2.35 Å, 2 Na at 2.49–2.94 Å
O ×4 at 0.5540 0.8579 0.2847; neighbours 1 C at 1.33 Å, 1 Sn at 2.02 Å, 1 Na at 2.48 Å
O ×4 at 0.5260 0.7065 0.1771; neighbours 1 C at 1.24 Å, 2 Na at 2.30–2.48 Å, 1 Sn at 2.85 Å
O ×4 at 0.3868 0.0374 0.7995; neighbours 1 C at 1.29 Å, 1 Sn at 2.06 Å, 1 Na at 3.00 Å
O ×4 at 0.3861 0.2337 0.5961; neighbours 1 C at 1.23 Å, 1 Na at 2.32 Å, 1 Sn at 2.65 Å
O ×4 at 0.3337 0.0210 0.4595; neighbours 1 C at 1.32 Å, 1 Sn at 2.06 Å, 2 Na at 2.45–2.97 Å
O ×4 at 0.5673 0.1409 0.7811; neighbours 1 C at 1.32 Å, 1 Sn at 2.04 Å, 1 Na at 2.48 Å
O ×4 at 0.2194 0.0570 0.1596; neighbours 1 C at 1.24 Å, 2 Na at 2.34–2.45 Å, 1 Sn at 2.68 Å
O ×4 at 0.3930 0.9596 0.3144; neighbours 1 C at 1.30 Å, 1 Sn at 2.03 Å, 1 Na at 2.95 Å
O ×4 at 0.5757 0.2928 0.7087; neighbours 1 C at 1.30 Å, 1 Sn at 2.21 Å, 2 Na at 2.29–2.47 Å
O ×4 at 0.3846 0.3076 0.9377; neighbours 1 P at 1.54 Å, 3 Na at 2.25–2.51 Å
O ×4 at 0.5489 0.4364 0.1678; neighbours 1 P at 1.56 Å, 4 Na at 2.29–2.70 Å
Volume 337.8 Å³ per formula unit, formation energy -5054 kJ/mol

### YCrO3
Space group Pnma (No. 62), 20 atoms in the conventional cell
Cell: a = 5.517 Å, b = 7.505 Å, c = 5.222 Å
Y ×4 at 0.4315 0.7500 0.5178; neighbours 9 O at 2.22–3.13 Å
Cr ×4 at 0.5000 0.5000 0.0000; neighbours 6 O at 1.97–1.99 Å
O ×4 at 0.9637 0.2500 0.6065; neighbours 2 Cr at 1.97 Å, 3 Y at 2.22–3.13 Å
O ×8 at 0.8022 0.4455 0.1929; neighbours 2 Cr at 1.98 Å, 3 Y at 2.27–2.63 Å
Volume 54.1 Å³ per formula unit, formation energy -1563 kJ/mol